## Crystal structures (calculated, ±0.03 eV/atom)

### Na7Sn3NbSi6O24
Space group P1 (No. 1), 123 atoms in the conventional cell
Cell: a = 8.970 Å, b = 8.973 Å, c = 21.874 Å, α = 89.81 °, β = 89.95 °, γ = 60.02 °
Na: neighbours 6 to 8 O at 2.34–3.03 Å
Nb: neighbours 6 O at 1.89–2.05 Å
Si: neighbours 4 O at 1.58–1.66 Å
Sn: neighbours 6 O at 1.97–2.10 Å
O: neighbours 1 Si at 1.58–1.66 Å, 0 to 1 Sn at 1.97–2.10 Å, 1 to 3 Na at 2.34–3.03 Å, 0 to 1 Nb at 1.89–2.05 Å
Volume 508.3 Å³ per formula unit, formation energy -2.642 eV/atom

---

### Na5SnNb3Si6O24
Space group P1 (No. 1), 117 atoms in the conventional cell
Cell: a = 8.880 Å, b = 8.888 Å, c = 21.988 Å, α = 89.40 °, β = 89.89 °, γ = 60.17 °
Na: neighbours 6 to 8 O at 2.30–3.01 Å
Nb: neighbours 6 O at 1.88–2.07 Å
Si: neighbours 4 O at 1.59–1.66 Å
Sn: neighbours 6 O at 1.95–2.10 Å
O: neighbours 1 Si at 1.59–1.66 Å, 0 to 1 Sn at 1.95–2.10 Å, 0 to 3 Na at 2.30–3.01 Å, 0 to 1 Nb at 1.88–2.07 Å
Volume 501.8 Å³ per formula unit, formation energy -2.813 eV/atom

---

### Na3TiNbSi3O12
Space group Cc (No. 9), 80 atoms in the conventional cell
Cell: a = 15.379 Å, b = 8.860 Å, c = 8.834 Å, β = 124.84 °
Na ×4 at 0.2524 0.7272 0.9907; neighbours 6 O at 2.29–2.68 Å
Na ×4 at 0.4970 0.1156 0.7445; neighbours 8 O at 2.36–2.90 Å
Na ×4 at 0.1795 0.9416 0.2362; neighbours 7 O at 2.37–2.98 Å
Ti ×4 at 0.1035 0.7471 0.5655; neighbours 6 O at 1.84–2.08 Å
Nb ×4 at 0.3949 0.2547 0.9369; neighbours 6 O at 1.87–2.05 Å
Si ×4 at 0.0034 0.9578 0.7637; neighbours 4 O at 1.61–1.65 Å
Si ×4 at 0.3558 0.8867 0.7626; neighbours 4 O at 1.60–1.64 Å
Si ×4 at 0.1416 0.3950 0.7449; neighbours 4 O at 1.59–1.63 Å
O ×4 at 0.1468 0.5745 0.7399; neighbours 1 Si at 1.59 Å, 1 Ti at 2.00 Å, 2 Na at 2.29–2.36 Å
O ×4 at 0.3485 0.0713 0.7668; neighbours 1 Si at 1.64 Å, 1 Nb at 2.05 Å, 3 Na at 2.43–2.68 Å
O ×4 at 0.4405 0.5726 0.5856; neighbours 1 Si at 1.65 Å, 1 Nb at 1.87 Å
O ×4 at 0.0682 0.0612 0.9459; neighbours 1 Si at 1.61 Å, 1 Ti at 1.91 Å, 1 Na at 2.37 Å
O ×4 at 0.2515 0.8179 0.7359; neighbours 1 Si at 1.60 Å, 1 Ti at 1.98 Å, 2 Na at 2.38–2.40 Å
O ×4 at 0.2429 0.3105 0.7704; neighbours 1 Si at 1.62 Å, 1 Nb at 1.99 Å, 2 Na at 2.39–2.58 Å
O ×4 at 0.3648 0.8580 0.5884; neighbours 1 Si at 1.64 Å, 1 Nb at 1.93 Å, 2 Na at 2.84–2.87 Å
O ×4 at 0.1278 0.3492 0.9083; neighbours 1 Si at 1.63 Å, 1 Ti at 1.84 Å, 1 Na at 2.90 Å
O ×4 at 0.4611 0.8241 0.9490; neighbours 1 Si at 1.61 Å, 1 Ti at 1.92 Å, 1 Na at 2.40 Å
O ×4 at 0.0393 0.3252 0.5540; neighbours 1 Si at 1.63 Å, 1 Nb at 1.97 Å, 2 Na at 2.48–2.98 Å
O ×4 at 0.0869 0.8536 0.7574; neighbours 1 Si at 1.61 Å, 1 Ti at 2.08 Å, 3 Na at 2.38–2.49 Å
O ×4 at 0.4139 0.3519 0.7534; neighbours 1 Si at 1.62 Å, 1 Nb at 2.00 Å, 2 Na at 2.34–2.48 Å
Volume 247.0 Å³ per formula unit, formation energy -2.918 eV/atom

---

### Na6YNb3Si6O24
Space group P1 (No. 1), 120 atoms in the conventional cell
Cell: a = 9.001 Å, b = 9.012 Å, c = 21.989 Å, α = 89.69 °, β = 89.89 °, γ = 60.10 °
Na: neighbours 6 to 8 O at 2.29–3.05 Å
Y: neighbours 6 O at 2.12–2.31 Å
Nb: neighbours 6 O at 1.87–2.07 Å
Si: neighbours 4 O at 1.58–1.68 Å
O: neighbours 1 Si at 1.58–1.68 Å, 0 to 1 Y at 2.12–2.31 Å, 0 to 3 Na at 2.29–3.05 Å, 0 to 1 Nb at 1.87–2.07 Å
Volume 515.4 Å³ per formula unit, formation energy -2.921 eV/atom